# Lowest-energy products of mixtures of solids, 0 K (computed)

Mn3N2 + 2 Ce ⟶ 3 Mn + 2 CeN   -106 ± 14 kcal/mol
YF3 + MgF2: no products of lower energy found
CdS + Dy2S3: no products of lower energy found

---

# Polymorphs of Li3MnN2 (±0.9 kcal/mol)

a) Ia-3, 54.8 Å³ per formula unit, energy above the lowest 0.0 kcal/mol; a = 9.574 Å
   Li: 4 N at 2.07–2.16 Å
   Mn: 4 N at 1.95–1.99 Å
   N: 2 Mn at 1.95–1.99 Å, 6 Li at 2.07–2.16 Å

b) P1, 63.1 Å³ per formula unit, energy above the lowest 15.6 kcal/mol; a = 6.879 Å, b = 6.885 Å, c = 7.073 Å, α = 117.3 °, β = 117.1 °, γ = 92.0 °
   Li: 2 to 4 N at 1.91–2.39 Å
   Mn: 2 N at 1.67–1.75 Å, 2 Mn at 2.45–2.52 Å
   N: 1 Mn at 1.67–1.75 Å, 5 Li at 1.91–2.39 Å